## Crystal structures (calculated, ±0.05 eV per atom)

CaGaH4
Space group P4/nmm (No. 129), 12 atoms in the conventional cell, origin choice 2
Cell: a = 3.773 Å, c = 8.917 Å
Ca ×2 at 0.2500 0.2500 0.1426; neighbours 9 H at 2.27–3.03 Å
Ga ×2 at 0.7500 0.7500 0.3422; neighbours 5 H at 1.56–1.93 Å
H ×4 at 0.7500 0.2500 0.2966; neighbours 2 Ga at 1.93 Å, 2 Ca at 2.33 Å
H ×2 at 0.7500 0.7500 0.5177; neighbours 1 Ga at 1.56 Å, 1 Ca at 3.03 Å
H ×2 at 0.7500 0.2500 0.0000; neighbours 4 Ca at 2.27 Å
Volume 63.5 Å³ per formula unit, formation energy -0.99 eV per formula unit

---

Mn2FeP3O12
Space group Pm (No. 6), 72 atoms in the conventional cell
Cell: a = 10.739 Å, b = 5.829 Å, c = 13.577 Å, β = 109.27 °
Mn ×1 at 0.8301 0.0000 0.5470; neighbours 6 O at 1.86–2.23 Å
Mn ×1 at 0.1629 0.0000 0.8808; neighbours 6 O at 1.85–2.23 Å
Mn ×1 at 0.2854 0.5000 0.0678; neighbours 6 O at 1.86–2.27 Å
Mn ×1 at 0.6205 0.5000 0.4013; neighbours 6 O at 1.85–2.24 Å
Mn ×1 at 0.9526 0.5000 0.7345; neighbours 6 O at 1.86–2.25 Å
Mn ×1 at 0.5048 0.5000 0.7861; neighbours 6 O at 1.85–2.26 Å
Mn ×1 at 0.8387 0.5000 0.1192; neighbours 6 O at 1.85–2.25 Å
Mn ×1 at 0.1712 0.5000 0.4516; neighbours 6 O at 1.85–2.25 Å
Fe ×1 at 0.7053 0.0000 0.9285; neighbours 6 O at 1.91–2.15 Å
Fe ×1 at 0.0383 0.0000 0.2599; neighbours 6 O at 1.90–2.13 Å
Fe ×1 at 0.3707 0.0000 0.5951; neighbours 6 O at 1.91–2.14 Å
Fe ×1 at 0.4970 0.0000 0.2201; neighbours 6 O at 1.89–2.15 Å
P ×1 at 0.0968 0.0000 0.5047; neighbours 4 O at 1.50–1.56 Å
P ×1 at 0.4304 0.0000 0.8393; neighbours 4 O at 1.51–1.56 Å
P ×1 at 0.7653 0.0000 0.1729; neighbours 4 O at 1.51–1.56 Å
P ×1 at 0.8608 0.0000 0.7649; neighbours 4 O at 1.51–1.55 Å
P ×1 at 0.1914 0.0000 0.0978; neighbours 4 O at 1.51–1.55 Å
P ×1 at 0.5273 0.0000 0.4325; neighbours 4 O at 1.51–1.56 Å
P ×1 at 0.2358 0.5000 0.8301; neighbours 4 O at 1.52–1.54 Å
P ×1 at 0.5690 0.5000 0.1636; neighbours 4 O at 1.52–1.55 Å
P ×1 at 0.9026 0.5000 0.4966; neighbours 4 O at 1.52–1.55 Å
P ×1 at 0.4722 0.5000 0.5669; neighbours 4 O at 1.52–1.55 Å
P ×1 at 0.8058 0.5000 0.9002; neighbours 4 O at 1.52–1.55 Å
P ×1 at 0.1395 0.5000 0.2334; neighbours 4 O at 1.52–1.55 Å
O ×1 at 0.4069 0.0000 0.4660; neighbours 1 P at 1.51 Å, 1 Fe at 1.92 Å
O ×1 at 0.7406 0.0000 0.7992; neighbours 1 P at 1.51 Å, 1 Fe at 1.91 Å
O ×1 at 0.0687 0.0000 0.1294; neighbours 1 P at 1.51 Å, 1 Fe at 1.90 Å
O ×1 at 0.0129 0.0000 0.5756; neighbours 1 P at 1.52 Å, 1 Mn at 1.87 Å
O ×1 at 0.3464 0.0000 0.9099; neighbours 1 P at 1.52 Å, 1 Mn at 1.88 Å
O ×1 at 0.6837 0.0000 0.2445; neighbours 1 P at 1.51 Å, 1 Fe at 1.92 Å
O ×1 at 0.9256 0.5000 0.8640; neighbours 1 P at 1.52 Å, 1 Mn at 1.87 Å
O ×1 at 0.2597 0.5000 0.1977; neighbours 1 P at 1.52 Å, 1 Mn at 1.87 Å
O ×1 at 0.5920 0.5000 0.5305; neighbours 1 P at 1.52 Å, 1 Mn at 1.88 Å
O ×1 at 0.3238 0.5000 0.7621; neighbours 1 P at 1.52 Å, 1 Mn at 1.86 Å
O ×1 at 0.6573 0.5000 0.0959; neighbours 1 P at 1.52 Å, 1 Mn at 1.87 Å
O ×1 at 0.9901 0.5000 0.4283; neighbours 1 P at 1.52 Å, 1 Mn at 1.86 Å
O ×2 at 0.1969 0.2032 0.5313; neighbours 1 P at 1.56 Å, 1 Mn at 2.01 Å, 1 Fe at 2.14 Å
O ×2 at 0.5304 0.2032 0.8651; neighbours 1 P at 1.56 Å, 1 Mn at 2.01 Å, 1 Fe at 2.15 Å
O ×2 at 0.8654 0.2036 0.1978; neighbours 1 P at 1.56 Å, 1 Mn at 2.00 Å, 1 Fe at 2.13 Å
O ×2 at 0.8596 0.7951 0.6918; neighbours 1 P at 1.55 Å, 2 Mn at 1.98–2.23 Å
O ×2 at 0.1916 0.7947 0.0249; neighbours 1 P at 1.55 Å, 2 Mn at 1.98–2.23 Å
O ×2 at 0.5259 0.7967 0.3580; neighbours 1 P at 1.56 Å, 1 Mn at 1.99 Å, 1 Fe at 2.15 Å
O ×2 at 0.1392 0.7050 0.8036; neighbours 1 P at 1.54 Å, 2 Mn at 1.99–2.25 Å
O ×2 at 0.4733 0.7065 0.1385; neighbours 1 P at 1.55 Å, 1 Fe at 2.01 Å, 1 Mn at 2.27 Å
O ×2 at 0.8056 0.7046 0.4703; neighbours 1 P at 1.55 Å, 2 Mn at 1.98–2.24 Å
O ×2 at 0.4733 0.2938 0.6391; neighbours 1 P at 1.55 Å, 1 Fe at 2.02 Å, 1 Mn at 2.26 Å
O ×2 at 0.8070 0.2940 0.9725; neighbours 1 P at 1.55 Å, 1 Fe at 2.01 Å, 1 Mn at 2.25 Å
O ×2 at 0.1406 0.2939 0.3057; neighbours 1 P at 1.55 Å, 1 Fe at 2.02 Å, 1 Mn at 2.25 Å
O ×1 at 0.3433 0.0000 0.7268; neighbours 1 P at 1.51 Å, 1 Fe at 1.91 Å
O ×1 at 0.6782 0.0000 0.0603; neighbours 1 P at 1.51 Å, 1 Fe at 1.91 Å
O ×1 at 0.0102 0.0000 0.3924; neighbours 1 P at 1.50 Å, 1 Fe at 1.92 Å
O ×1 at 0.9840 0.0000 0.8614; neighbours 1 P at 1.52 Å, 1 Mn at 1.85 Å
O ×1 at 0.3125 0.0000 0.1945; neighbours 1 P at 1.51 Å, 1 Fe at 1.89 Å
O ×1 at 0.6507 0.0000 0.5282; neighbours 1 P at 1.52 Å, 1 Mn at 1.86 Å
O ×1 at 0.9907 0.5000 0.6104; neighbours 1 P at 1.52 Å, 1 Mn at 1.86 Å
O ×1 at 0.3240 0.5000 0.9439; neighbours 1 P at 1.52 Å, 1 Mn at 1.86 Å
O ×1 at 0.6579 0.5000 0.2777; neighbours 1 P at 1.53 Å, 1 Mn at 1.85 Å
O ×1 at 0.3495 0.5000 0.4696; neighbours 1 P at 1.53 Å, 1 Mn at 1.85 Å
O ×1 at 0.6827 0.5000 0.8031; neighbours 1 P at 1.53 Å, 1 Mn at 1.85 Å
O ×1 at 0.0168 0.5000 0.1362; neighbours 1 P at 1.53 Å, 1 Mn at 1.85 Å
Volume 200.6 Å³ per formula unit, formation energy -41.37 eV per formula unit

---

MnFe3Bi4O12
Space group P1 (No. 1), 20 atoms in the conventional cell
Cell: a = 5.531 Å, b = 5.637 Å, c = 9.511 Å, α = 88.41 °, β = 73.75 °, γ = 60.81 °
Mn ×1 at 0.3487 0.8301 0.6078; neighbours 6 O at 1.91–2.25 Å
Fe ×1 at 0.8335 0.0767 0.3645; neighbours 6 O at 1.92–2.15 Å
Fe ×1 at 0.8289 0.5936 0.8644; neighbours 6 O at 1.94–2.14 Å
Fe ×1 at 0.3259 0.3437 0.1143; neighbours 6 O at 1.94–2.21 Å
Bi ×1 at 0.4932 0.2664 0.7542; neighbours 6 O at 2.22–2.66 Å
Bi ×1 at 0.4952 0.7575 0.2530; neighbours 6 O at 2.18–2.65 Å
Bi ×1 at 0.9892 0.0125 0.0061; neighbours 6 O at 2.20–2.64 Å
Bi ×1 at 0.0094 0.4860 0.5077; neighbours 6 O at 2.22–2.67 Å
O ×1 at 0.6459 0.7422 0.7074; neighbours 1 Mn at 1.97 Å, 1 Fe at 1.98 Å, 2 Bi at 2.22–2.66 Å
O ×1 at 0.6435 0.2344 0.2144; neighbours 2 Fe at 1.95–2.05 Å, 2 Bi at 2.20–2.65 Å
O ×1 at 0.6566 0.3881 0.5120; neighbours 1 Fe at 1.92 Å, 1 Mn at 2.25 Å, 2 Bi at 2.26–2.44 Å
O ×1 at 0.6397 0.9195 0.0062; neighbours 2 Fe at 1.94–2.21 Å, 2 Bi at 2.24–2.56 Å
O ×1 at 0.6270 0.3992 0.9505; neighbours 2 Fe at 1.94–2.08 Å, 2 Bi at 2.31–2.45 Å
O ×1 at 0.6117 0.8930 0.4473; neighbours 1 Mn at 1.95 Å, 1 Fe at 1.96 Å, 2 Bi at 2.37–2.48 Å
O ×1 at 0.1284 0.2475 0.6986; neighbours 1 Mn at 2.12 Å, 1 Fe at 2.14 Å, 2 Bi at 2.27 Å
O ×1 at 0.1266 0.7218 0.2030; neighbours 2 Fe at 1.94–2.15 Å, 2 Bi at 2.32–2.49 Å
O ×1 at 0.1556 0.6971 0.7590; neighbours 1 Mn at 1.91 Å, 1 Fe at 2.14 Å, 2 Bi at 2.22–2.64 Å
O ×1 at 0.1508 0.1753 0.2587; neighbours 2 Fe at 1.95–2.08 Å, 2 Bi at 2.18–2.67 Å
O ×1 at 0.1274 0.3764 0.9699; neighbours 2 Fe at 1.94–2.03 Å, 2 Bi at 2.28–2.50 Å
O ×1 at 0.1428 0.8489 0.4711; neighbours 1 Mn at 1.92 Å, 1 Fe at 2.09 Å, 2 Bi at 2.28–2.48 Å
Volume 246.4 Å³ per formula unit, formation energy -29.58 eV per formula unit

---

LiCoSnO4
Space group Imma (No. 74), 28 atoms in the conventional cell
Cell: a = 5.745 Å, b = 6.170 Å, c = 8.285 Å
Li ×4 at 0.5000 0.2500 0.8773; neighbours 4 O at 1.90–2.09 Å
Co ×4 at 0.2500 0.7500 0.7500; neighbours 6 O at 1.94 Å
Sn ×4 at 0.0000 0.0000 0.0000; neighbours 6 O at 2.04–2.06 Å
O ×8 at 0.5000 0.4612 0.2550; neighbours 2 Co at 1.94 Å, 1 Sn at 2.04 Å, 1 Li at 2.09 Å
O ×8 at 0.7630 0.7500 0.9839; neighbours 1 Li at 1.90 Å, 1 Co at 1.94 Å, 2 Sn at 2.06 Å
Volume 73.4 Å³ per formula unit, formation energy -12.73 eV per formula unit